## Crystal structure (calculated, ±0.03 eV/atom)

### MgZnO2
Space group P3m1 (No. 156), 4 atoms in the conventional cell
Cell: a = 3.259 Å, c = 5.113 Å
Mg ×1; neighbours 4 O at 1.96–1.98 Å
Zn ×1; neighbours 4 O at 1.98 Å
O ×1; neighbours 3 Zn at 1.98 Å, 1 Mg at 1.98 Å
O ×1; neighbours 3 Mg at 1.96 Å, 1 Zn at 1.98 Å
Volume 47.0 Å³ per formula unit, formation energy -2.417 eV/atom